## Relaxed crystal structures (computed, machine-learned potential, ±5 kJ/mol per atom)

MgSm2Se4
Space group Pnma (No. 62), 28 atoms in the conventional cell
Cell: a = 13.278 Å, b = 4.045 Å, c = 14.072 Å
Sm ×4 at 0.1190 0.2500 0.0748; neighbours 6 Se at 2.84–2.95 Å
Sm ×4 at 0.1363 0.2500 0.7038; neighbours 6 Se at 2.80–2.99 Å
Mg ×4 at 0.1097 0.7500 0.4572; neighbours 5 Se at 2.64–2.74 Å
Se ×4 at 0.0042 0.7500 0.6166; neighbours 3 Mg at 2.64–2.73 Å, 2 Sm at 2.95 Å
Se ×4 at 0.0277 0.2500 0.8834; neighbours 4 Sm at 2.87–2.95 Å
Se ×4 at 0.2262 0.2500 0.2498; neighbours 3 Sm at 2.80–2.84 Å
Se ×4 at 0.2643 0.7500 0.0130; neighbours 2 Mg at 2.74 Å, 3 Sm at 2.93–2.99 Å
Volume 188.9 Å³ per formula unit, formation energy -1270 kJ/mol

CaNi2Si2
Space group I4/mmm (No. 139), 10 atoms in the conventional cell
Cell: a = 3.971 Å, c = 9.668 Å
Ca ×2 at 0.0000 0.0000 0.0000; neighbours 8 Si at 3.07 Å, 8 Ni at 3.13 Å, 4 Ca at 3.97 Å
Si ×4 at 0.5000 0.5000 0.1286; neighbours 4 Ni at 2.31 Å, 1 Si at 2.49 Å, 4 Ca at 3.07 Å
Ni ×4 at 0.0000 0.5000 0.2500; neighbours 4 Si at 2.31 Å, 4 Ni at 2.81 Å, 4 Ca at 3.13 Å
Volume 76.2 Å³ per formula unit, formation energy -293 kJ/mol
Same arrangement of atoms: EuAg2Ge2, PuPd2Si2, YCu2Ge2, CaZn2Si2

K2RhH2Cl5O
Space group P1 (No. 1), 44 atoms in the conventional cell
Cell: a = 8.497 Å, b = 10.128 Å, c = 13.366 Å, α = 90.03 °, β = 90.03 °, γ = 110.56 °
K ×1 at 0.8445 0.0914 0.8848; neighbours 1 O at 2.85 Å, 6 Cl at 3.10–3.29 Å
K ×1 at 0.1561 0.4087 0.3851; neighbours 1 O at 2.85 Å, 6 Cl at 3.10–3.29 Å
K ×1 at 0.8165 0.5228 0.1057; neighbours 2 O at 2.80 Å, 7 Cl at 3.10–3.85 Å
K ×1 at 0.1836 0.9774 0.6059; neighbours 2 O at 2.80 Å, 7 Cl at 3.10–3.86 Å
K ×1 at 0.1558 0.9085 0.1158; neighbours 1 O at 2.86 Å, 6 Cl at 3.10–3.29 Å
K ×1 at 0.8449 0.5916 0.6156; neighbours 1 O at 2.86 Å, 6 Cl at 3.10–3.29 Å
K ×1 at 0.1831 0.4767 0.8948; neighbours 2 O at 2.80 Å, 7 Cl at 3.10–3.91 Å
K ×1 at 0.8165 0.0231 0.3946; neighbours 2 O at 2.80 Å, 7 Cl at 3.10–3.86 Å
H ×1 at 0.5618 0.1805 0.4601; neighbours 1 Cl at 1.30 Å
H ×1 at 0.4378 0.3199 0.9596; neighbours 1 Cl at 1.30 Å
H ×1 at 0.3718 0.4089 0.6795; neighbours 1 Cl at 1.30 Å
H ×1 at 0.6283 0.0905 0.1814; neighbours 1 Cl at 1.30 Å
H ×1 at 0.4382 0.8200 0.5404; neighbours 1 Cl at 1.30 Å
H ×1 at 0.5617 0.6806 0.0402; neighbours 1 Cl at 1.30 Å
H ×1 at 0.6277 0.5897 0.3179; neighbours 1 Cl at 1.30 Å
H ×1 at 0.3720 0.9097 0.8191; neighbours 1 Cl at 1.30 Å
Rh ×1 at 0.0123 0.2425 0.1221; neighbours 1 O at 1.76 Å, 3 Cl at 2.36 Å
Rh ×1 at 0.9877 0.2575 0.6222; neighbours 1 O at 1.76 Å, 3 Cl at 2.36 Å
Rh ×1 at 0.9882 0.7573 0.8783; neighbours 1 O at 1.76 Å, 3 Cl at 2.36 Å
Rh ×1 at 0.0120 0.7427 0.3783; neighbours 1 O at 1.76 Å, 3 Cl at 2.36 Å
Cl ×1 at 0.1315 0.1504 0.2518; neighbours 1 Rh at 2.36 Å, 3 K at 3.11–3.17 Å
Cl ×1 at 0.8680 0.3495 0.7518; neighbours 1 Rh at 2.36 Å, 3 K at 3.11–3.17 Å
Cl ×1 at 0.8690 0.8498 0.7487; neighbours 1 Rh at 2.36 Å, 3 K at 3.11–3.17 Å
Cl ×1 at 0.1314 0.6503 0.2488; neighbours 1 Rh at 2.36 Å, 3 K at 3.11–3.17 Å
Cl ×1 at 0.8240 0.2764 0.2402; neighbours 1 Rh at 2.36 Å, 3 K at 3.10–3.29 Å
Cl ×1 at 0.1766 0.2243 0.7403; neighbours 1 Rh at 2.36 Å, 3 K at 3.10–3.29 Å
Cl ×1 at 0.1767 0.7235 0.7603; neighbours 1 Rh at 2.36 Å, 3 K at 3.10–3.29 Å
Cl ×1 at 0.8235 0.7763 0.2601; neighbours 1 Rh at 2.36 Å, 3 K at 3.10–3.29 Å
Cl ×1 at 0.1906 0.1876 0.0070; neighbours 1 Rh at 2.36 Å, 3 K at 3.10–3.31 Å
Cl ×1 at 0.8095 0.3124 0.5069; neighbours 1 Rh at 2.36 Å, 3 K at 3.10–3.31 Å
Cl ×1 at 0.8098 0.8123 0.9934; neighbours 1 Rh at 2.36 Å, 3 K at 3.10–3.31 Å
Cl ×1 at 0.1905 0.6881 0.4935; neighbours 1 Rh at 2.36 Å, 3 K at 3.10–3.31 Å
Cl ×1 at 0.5435 0.9610 0.1562; neighbours 1 H at 1.30 Å, 2 K at 3.19–3.86 Å
Cl ×1 at 0.4561 0.5376 0.6520; neighbours 1 H at 1.30 Å, 2 K at 3.19–3.91 Å
Cl ×1 at 0.5733 0.3989 0.9139; neighbours 1 H at 1.30 Å, 2 K at 3.25–3.68 Å
Cl ×1 at 0.4260 0.1016 0.4144; neighbours 1 H at 1.30 Å, 2 K at 3.25–3.68 Å
Cl ×1 at 0.4568 0.0393 0.8442; neighbours 1 H at 1.30 Å, 2 K at 3.19–3.86 Å
Cl ×1 at 0.5427 0.4599 0.3423; neighbours 1 H at 1.30 Å, 2 K at 3.19–3.85 Å
Cl ×1 at 0.4259 0.6027 0.0859; neighbours 1 H at 1.30 Å, 2 K at 3.25–3.69 Å
Cl ×1 at 0.5742 0.8981 0.5861; neighbours 1 H at 1.30 Å, 2 K at 3.25–3.69 Å
O ×1 at 0.9306 0.3175 0.0256; neighbours 1 Rh at 1.76 Å, 3 K at 2.80–2.85 Å
O ×1 at 0.0695 0.1825 0.5258; neighbours 1 Rh at 1.76 Å, 3 K at 2.80–2.85 Å
O ×1 at 0.0694 0.6821 0.9748; neighbours 1 Rh at 1.76 Å, 3 K at 2.80–2.86 Å
O ×1 at 0.9305 0.8179 0.4748; neighbours 1 Rh at 1.76 Å, 3 K at 2.80–2.86 Å
Volume 269.2 Å³ per formula unit, formation energy -1157 kJ/mol

TbCe3O8
Space group I4/mmm (No. 139), 24 atoms in the conventional cell
Cell: a = 5.347 Å, c = 10.693 Å
Tb ×2 at 0.5000 0.5000 0.5000; neighbours 8 O at 2.28 Å
Ce ×4 at 0.5000 0.0000 0.2500; neighbours 8 O at 2.33 Å
Ce ×2 at 0.0000 0.0000 0.5000; neighbours 8 O at 2.33 Å
O ×16 at 0.2536 0.2536 0.3766; neighbours 1 Tb at 2.28 Å, 3 Ce at 2.33 Å
Volume 152.9 Å³ per formula unit, formation energy -4266 kJ/mol
Same arrangement of atoms: Ba3CaI8, BaSr3I8, Na3PaF8, Ba3SrI8

NaCa2Cu2V3O12
Space group I4_1/acd (No. 142), 160 atoms in the conventional cell, origin choice 2
Cell: a = 12.187 Å, c = 12.730 Å
Na ×8 at 0.0000 0.2500 0.6250; neighbours 8 O at 2.48–2.53 Å
Ca ×16 at 0.2500 0.6310 0.5000; neighbours 8 O at 2.37–2.57 Å
V ×8 at 0.5000 0.2500 0.1250; neighbours 4 O at 1.72 Å
V ×16 at 0.8695 0.0000 0.7500; neighbours 4 O at 1.68–1.76 Å
Cu ×16 at 0.0000 0.5000 0.5000; neighbours 6 O at 1.99–2.23 Å
O ×32 at 0.6951 0.2936 0.9121; neighbours 1 V at 1.68 Å, 1 Cu at 2.23 Å, 1 Ca at 2.37 Å, 1 Na at 2.48 Å
O ×32 at 0.2203 0.0987 0.3027; neighbours 1 V at 1.76 Å, 1 Cu at 1.99 Å, 2 Ca at 2.39–2.57 Å
O ×32 at 0.4002 0.1989 0.2073; neighbours 1 V at 1.72 Å, 1 Cu at 2.01 Å, 1 Ca at 2.49 Å, 1 Na at 2.53 Å
Volume 236.3 Å³ per formula unit, formation energy -4585 kJ/mol
Same arrangement of atoms: KCa2Mg2V3O12, AgCa2Ni2V3O12, AgCa2Mn2V3O12, NaPb2Mn2V3O12

AgBr
Space group F-43m (No. 216), 8 atoms in the conventional cell
Cell: a = 6.176 Å
Ag ×4 at 0.7500 0.2500 0.2500; neighbours 4 Br at 2.67 Å
Br ×4 at 0.0000 0.0000 0.0000; neighbours 4 Ag at 2.67 Å
Volume 58.9 Å³ per formula unit, formation energy -86 kJ/mol
Same arrangement of atoms: NbN, HgSe, MgTe, SnS

BiP4NO12
Space group P-1 (No. 2), 72 atoms in the conventional cell
Cell: a = 8.660 Å, b = 10.094 Å, c = 10.941 Å, α = 106.01 °, β = 92.67 °, γ = 90.28 °
Bi ×2 at 0.7323 0.4959 0.6829; neighbours 8 O at 2.12–2.25 Å
Bi ×2 at 0.7722 0.0025 0.1762; neighbours 8 O at 2.27–2.60 Å
P ×2 at 0.0267 0.7419 0.2157; neighbours 4 O at 1.47–1.62 Å
P ×2 at 0.4899 0.2527 0.7216; neighbours 4 O at 1.46–1.60 Å
P ×2 at 0.1030 0.3292 0.0367; neighbours 4 O at 1.47–1.60 Å
P ×2 at 0.3823 0.8207 0.5213; neighbours 4 O at 1.46–1.59 Å
P ×2 at 0.9089 0.3581 0.2536; neighbours 4 O at 1.47–1.59 Å
P ×2 at 0.5968 0.8298 0.7360; neighbours 4 O at 1.47–1.59 Å
P ×2 at 0.3346 0.4595 0.6250; neighbours 4 O at 1.49–1.58 Å
P ×2 at 0.1764 0.9592 0.1321; neighbours 4 O at 1.48–1.60 Å
N ×2 at 0.9231 0.8656 0.5436
N ×2 at 0.5622 0.3735 0.0478
O ×2 at 0.3927 0.6311 0.2245; neighbours 1 P at 1.52 Å, 1 Bi at 2.16 Å
O ×2 at 0.0950 0.1606 0.7310; neighbours 1 P at 1.47 Å, 1 Bi at 2.43 Å
O ×2 at 0.5668 0.8193 0.1903; neighbours 1 P at 1.46 Å, 1 Bi at 2.60 Å
O ×2 at 0.9058 0.3391 0.6998; neighbours 1 P at 1.50 Å, 1 Bi at 2.23 Å
O ×2 at 0.6464 0.6844 0.3468; neighbours 2 P at 1.57–1.60 Å
O ×2 at 0.8359 0.1837 0.8321; neighbours 2 P at 1.59 Å
O ×2 at 0.4380 0.8541 0.3967; neighbours 2 P at 1.59 Å
O ×2 at 0.0381 0.3691 0.9139; neighbours 2 P at 1.59–1.62 Å
O ×2 at 0.1672 0.1903 0.9998; neighbours 1 P at 1.47 Å, 1 Bi at 2.41 Å
O ×2 at 0.3104 0.6764 0.4816; neighbours 1 P at 1.52 Å, 1 Bi at 2.15 Å
O ×2 at 0.7950 0.5531 0.8858; neighbours 1 P at 1.51 Å, 1 Bi at 2.18 Å
O ×2 at 0.7073 0.0647 0.4052; neighbours 1 P at 1.46 Å, 1 Bi at 2.50 Å
O ×2 at 0.9466 0.3334 0.1099; neighbours 2 P at 1.57–1.60 Å
O ×2 at 0.5446 0.8057 0.5903; neighbours 2 P at 1.59 Å
O ×2 at 0.8417 0.2347 0.2778; neighbours 1 P at 1.47 Å, 1 Bi at 2.36 Å
O ×2 at 0.7067 0.7155 0.7449; neighbours 1 P at 1.52 Å, 1 Bi at 2.15 Å
O ×2 at 0.4646 0.8572 0.8180; neighbours 1 P at 1.47 Å, 1 Bi at 2.49 Å
O ×2 at 0.0468 0.4236 0.3389; neighbours 1 P at 1.51 Å, 1 Bi at 2.12 Å
O ×2 at 0.2958 0.0381 0.2440; neighbours 2 P at 1.58 Å
O ×2 at 0.2197 0.5269 0.7320; neighbours 2 P at 1.58 Å
O ×2 at 0.2595 0.4354 0.4957; neighbours 1 P at 1.49 Å, 1 Bi at 2.25 Å
O ×2 at 0.2496 0.9281 0.0080; neighbours 1 P at 1.48 Å, 1 Bi at 2.31 Å
O ×2 at 0.5140 0.4613 0.3498; neighbours 1 P at 1.51 Å, 1 Bi at 2.21 Å
O ×2 at 0.9723 0.9673 0.8499; neighbours 1 P at 1.48 Å, 1 Bi at 2.27 Å
Volume 229.5 Å³ per formula unit, formation energy -2985 kJ/mol

CuPr2O4
Space group Cmce (No. 64), 28 atoms in the conventional cell
Cell: a = 5.254 Å, b = 12.684 Å, c = 5.462 Å
Pr ×8 at 0.5000 0.8613 0.9861; neighbours 9 O at 2.26–3.23 Å
Cu ×4 at 0.0000 0.0000 0.0000; neighbours 6 O at 1.90–2.40 Å
O ×8 at 0.5000 0.6868 0.0663; neighbours 5 Pr at 2.26–3.23 Å, 1 Cu at 2.40 Å
O ×8 at 0.7500 0.5151 0.7500; neighbours 2 Cu at 1.90 Å, 4 Pr at 2.50–2.68 Å
Volume 91.0 Å³ per formula unit, formation energy -1944 kJ/mol